Lowest-energy products of mixtures of solids, 0 K (computed, machine-learned potential)

2 InF3 + 3 Be -> 2 In + 3 BeF2   -10.20 ± 0.2 eV
ZnBr2 + YBr3: no products of lower energy found
FeS + Ho2S3: no products of lower energy found
HgSe + USe3: no products of lower energy found
TmCl3 + TlCl: no products of lower energy found
Ho2Te3 + PtTe2: no products of lower energy found
4 PtS2 + 5 Sm2S3 -> 4 PtS + Sm10S19   -0.12 ± 0.8 eV
ZnSe + 3 Pd -> PdSe + Pd2Zn   -0.48 ± 0.19 eV
MoCl6 + ZrCl4: no products of lower energy found
DyCl3 + ReCl4: no products of lower energy found

HfSe2 + Dy2Se3: no products of lower energy found
Pm2O3 + Nb: no products of lower energy found
2 B2S3 + 5 Mo → 2 MoB2 + 3 MoS2   -5.41 ± 0.5 eV
3 WBr4 + 4 Ce → 3 W + 4 CeBr3   -28.10 ± 0.4 eV

Gd2O3 + 2 Sc ⟶ 2 Gd + Sc2O3   -20 ± 3 kcal/mol
3 CuTe + 2 Tm ⟶ 3 Cu + Tm2Te3   -169 ± 7 kcal/mol
Hg2Cl2 + RbCl: no products of lower energy found

Tl2O3 + 2 Tb = 2 Tl + Tb2O3
Formation energies (kJ/mol): Tl2O3 -409; Tb 0; Tl 0; Tb2O3 -1860.
ΔE = 2×(0) + 1×(-1860) − 1×(-409) − 2×(0) = -1451 ± 13 kJ/mol

FeF2 + HoF3: no products of lower energy found

Sb2Te3 + MnTe: no products of lower energy found

ZnBr2 + DyBr3: no products of lower energy found

PdCl2 + Eu -> Pd + EuCl2   -6.69 ± 0.08 eV
GaF3 + Rh: no products of lower energy found
3 NiF2 + 2 Ti -> 3 Ni + 2 TiF3   -8.21 ± 0.2 eV
CaF2 + Al: no products of lower energy found
PmI3 + Sn: no products of lower energy found
TlF + Ir: no products of lower energy found
ScF3 + Hf: no products of lower energy found
BaSe + Er: no products of lower energy found
BiBr3 + ThBr4: no products of lower energy found
ErF3 + Hg: no products of lower energy found

Ag2Te + 2 Cs -> 2 Ag + Cs2Te   -77 ± 4 kcal/mol
AcBr3 + Pb: no products of lower energy found
Tm2Te3 + 2 Nd -> Tm + 2 NdTe + TmTe   -42 ± 6 kcal/mol
9 CCl4 + 6 U -> 5 C + 4 CCl3 + 6 UCl4   -1282 ± 18 kcal/mol
PbBr2 + Mn -> Pb + MnBr2   -28 ± 1.8 kcal/mol
NiCl2 + ErCl3: no products of lower energy found
NaCl + Th: no products of lower energy found
3 Re2O7 + 14 Ho -> 6 Re + 7 Ho2O3   -2236 ± 18 kcal/mol
6 MoCl4 + 12 Ag -> 11 AgCl + AgMo6Cl13   -152 ± 18 kcal/mol
FeBr3 + CoBr2: no products of lower energy found